Crystal structures (computed, ±0.05 eV/atom)

### WOsB4
Space group P-6m2 (No. 187), 6 atoms in the conventional cell
Cell: a = 2.909 Å, c = 7.508 Å
B ×2 at 0.6667 0.3333 0.2068; neighbours 3 B at 1.81 Å, 1 Os at 2.20 Å, 3 W at 2.29 Å
B ×2 at 0.3333 0.6667 0.2983; neighbours 3 B at 1.81 Å, 1 W at 2.24 Å, 3 Os at 2.26 Å
Os ×1 at 0.6667 0.3333 0.5000; neighbours 8 B at 2.20–2.26 Å, 6 Os at 2.91 Å
W ×1 at 0.3333 0.6667 0.0000; neighbours 8 B at 2.24–2.29 Å, 6 W at 2.91 Å
Volume 55.0 Å³ per formula unit, formation energy -0.241 eV/atom

### CsK2RuF6
Space group I4/mmm (No. 139), 20 atoms in the conventional cell
Cell: a = 6.590 Å, c = 9.433 Å
Cs ×2 at 0.0000 0.0000 0.5000; neighbours 6 F at 2.70 Å
K ×4 at 0.0000 0.5000 0.7500; neighbours 12 F at 3.31–3.34 Å
Ru ×2 at 0.0000 0.0000 0.0000; neighbours 6 F at 1.96–2.02 Å
F ×8 at 0.7893 0.2107 0.0000; neighbours 1 Ru at 1.96 Å, 1 Cs at 2.70 Å, 4 K at 3.34 Å
F ×4 at 0.0000 0.0000 0.7862; neighbours 1 Ru at 2.02 Å, 1 Cs at 2.70 Å, 4 K at 3.31 Å
Volume 204.9 Å³ per formula unit, formation energy -2.420 eV/atom
Same arrangement of atoms: Rb2AgTiF6, K2AgTiF6, CsRb2PdF6

### Co4Cu3O12
Space group Im-3 (No. 204), 38 atoms in the conventional cell
Cell: a = 7.010 Å
Co ×8 at 0.7500 0.7500 0.7500; neighbours 6 O at 1.87 Å
Cu ×6 at 0.0000 0.0000 0.5000; neighbours 4 O at 1.83 Å
O ×24 at 0.3176 0.8133 0.5000; neighbours 1 Cu at 1.83 Å, 2 Co at 1.87 Å
Volume 172.2 Å³ per formula unit, formation energy -0.784 eV/atom
Same arrangement of atoms: Cu3Mo4O12, Cu3Cr4O12, Cu3W4O12, Cu3Mn4O12